Crystal structures (calculated, ±1.2 kcal/mol per atom)

TaRu2In
Space group Fm-3m (No. 225), 16 atoms in the conventional cell
Cell: a = 6.289 Å
Ta ×4 at 0.0000 0.0000 0.0000
In ×4 at 0.5000 0.0000 0.0000
Ru ×8 at 0.2500 0.2500 0.2500
Volume 62.2 Å³ per formula unit, formation energy -43 kcal/mol

TlC4NS4
Space group P-1 (No. 2), 20 atoms in the conventional cell
Cell: a = 5.421 Å, b = 7.259 Å, c = 10.552 Å, α = 70.10 °, β = 80.54 °, γ = 78.69 °
Tl ×2 at 0.6645 0.6445 0.6100
C ×2 at 0.6680 0.3304 0.9061
C ×2 at 0.7965 0.2968 0.9982
C ×2 at 0.5245 0.3855 0.7991
C ×2 at 0.0971 0.2705 0.1596
S ×2 at 0.7328 0.6777 0.2155
S ×2 at 0.1815 0.6400 0.5372
S ×2 at 0.5782 0.9319 0.3578
S ×2 at 0.2136 0.8961 0.3707
N ×2 at 0.9501 0.2752 0.0868
Volume 190.4 Å³ per formula unit, formation energy 163 kcal/mol

Ni3CdC
Space group Pm-3m (No. 221), 5 atoms in the conventional cell
Cell: a = 3.843 Å
Cd ×1 at 0.0000 0.0000 0.0000
Ni ×3 at 0.0000 0.5000 0.5000
C ×1 at 0.5000 0.5000 0.5000
Volume 56.8 Å³ per formula unit, formation energy -5 kcal/mol